Crystal structures of SrMg14CoO16 (computed, ±20 kJ/mol)

A) Pmmm, 314.1 Å³ per formula unit, energy above the lowest 0.0 kJ/mol; a = 4.325 Å, b = 8.506 Å, c = 8.537 Å
   Sr: 6 O at 2.16–2.32 Å
   Mg: 6 O at 1.95–2.22 Å
   Co: 6 O at 1.95–2.21 Å
   O: 4 to 6 Mg at 1.95–2.22 Å, 0 to 2 Co at 1.95–2.21 Å, 0 to 2 Sr at 2.16–2.32 Å
B) P4/mmm, 313.8 Å³ per formula unit, energy above the lowest 1.2 kJ/mol; a = 8.520 Å, c = 4.322 Å
   Sr: 6 O at 2.16–2.31 Å
   Mg: 6 O at 1.95–2.21 Å
   Co: 6 O at 2.11–2.16 Å
   O: 4 to 6 Mg at 1.95–2.21 Å, 0 to 2 Co at 2.11–2.16 Å, 0 to 2 Sr at 2.16–2.31 Å

---

Relaxed crystal structures (±5 kJ/mol per atom)

Sr21Co14O43
Space group C2/m (No. 12), 156 atoms in the conventional cell
Cell: a = 12.254 Å, b = 20.002 Å, c = 8.571 Å, β = 98.70 °
Sr ×4; neighbours 9 O at 2.57–2.68 Å
Sr ×8; neighbours 9 O at 2.43–2.80 Å
Sr ×2; neighbours 8 O at 2.53–2.56 Å
Sr ×4; neighbours 9 O at 2.58–2.80 Å
Sr ×8; neighbours 9 O at 2.46–2.84 Å
Sr ×4; neighbours 9 O at 2.58–2.66 Å
Sr ×8; neighbours 9 O at 2.41–2.82 Å
Sr ×4; neighbours 8 O at 2.54–2.56 Å
Co ×8; neighbours 5 O at 1.83–2.07 Å
Co ×4; neighbours 6 O at 1.87–2.09 Å
Co ×8; neighbours 5 O at 1.81–1.95 Å
Co ×8; neighbours 5 O at 1.83–2.11 Å
O ×8; neighbours 2 Co at 1.83–2.07 Å, 4 Sr at 2.53–2.79 Å
O ×8; neighbours 1 Co at 1.92 Å, 5 Sr at 2.43–2.84 Å
O ×8; neighbours 2 Co at 1.83–2.09 Å, 4 Sr at 2.57–2.71 Å
O ×4; neighbours 1 Co at 1.88 Å, 5 Sr at 2.58–2.74 Å
O ×2; neighbours 2 Co at 1.87 Å, 4 Sr at 2.66–2.68 Å
O ×8; neighbours 2 Co at 1.83–2.11 Å, 4 Sr at 2.54–2.80 Å
O ×8; neighbours 2 Co at 1.82–2.05 Å, 4 Sr at 2.58–2.68 Å
O ×8; neighbours 2 Co at 1.95 Å, 4 Sr at 2.54–2.68 Å
O ×8; neighbours 2 Co at 1.81–2.07 Å, 4 Sr at 2.56–2.77 Å
O ×8; neighbours 1 Co at 1.94 Å, 5 Sr at 2.41–2.76 Å
O ×8; neighbours 1 Co at 1.90 Å, 5 Sr at 2.46–2.80 Å
O ×4; neighbours 2 Co at 1.95 Å, 4 Sr at 2.59–2.67 Å
O ×4; neighbours 2 Co at 1.93 Å, 4 Sr at 2.56–2.82 Å
Volume 1038.3 Å³ per formula unit, formation energy -17038 kJ/mol

Mg2FeSbO6
Space group P2_1/m (No. 11), 20 atoms in the conventional cell
Cell: a = 5.118 Å, b = 7.485 Å, c = 5.312 Å, β = 90.56 °
Mg ×2; neighbours 6 O at 2.06–2.44 Å
Mg ×2; neighbours 4 O at 2.00–2.19 Å
Fe ×2; neighbours 6 O at 2.00–2.03 Å
Sb ×2; neighbours 6 O at 1.94–2.03 Å
O ×4; neighbours 1 Sb at 1.94 Å, 1 Fe at 2.01 Å, 1 Mg at 2.08 Å
O ×4; neighbours 1 Sb at 1.94 Å, 2 Mg at 2.03–2.44 Å, 1 Fe at 2.03 Å
O ×2; neighbours 2 Sb at 2.03 Å, 2 Mg at 2.08–2.19 Å
O ×2; neighbours 2 Mg at 2.00–2.06 Å, 2 Fe at 2.00 Å
Volume 101.7 Å³ per formula unit, formation energy -2145 kJ/mol

MgCe2Se4
Space group Pca2_1 (No. 29), 56 atoms in the conventional cell
Cell: a = 13.536 Å, b = 8.121 Å, c = 13.516 Å
Ce ×4; neighbours 6 Se at 2.88–2.96 Å
Ce ×4; neighbours 6 Se at 2.87–2.97 Å
Ce ×4; neighbours 7 Se at 2.94–3.18 Å
Ce ×4; neighbours 7 Se at 2.93–3.23 Å
Mg ×4; neighbours 6 Se at 2.63–2.95 Å
Mg ×4; neighbours 6 Se at 2.63–2.87 Å
Se ×4; neighbours 1 Mg at 2.84 Å, 4 Ce at 2.93–3.08 Å
Se ×4; neighbours 1 Mg at 2.85 Å, 4 Ce at 2.95–3.12 Å
Se ×4; neighbours 2 Mg at 2.63–2.87 Å, 3 Ce at 2.93–3.09 Å
Se ×4; neighbours 2 Mg at 2.66–2.95 Å, 3 Ce at 2.96–3.14 Å
Se ×4; neighbours 1 Mg at 2.63 Å, 3 Ce at 2.89–2.94 Å
Se ×4; neighbours 1 Mg at 2.64 Å, 3 Ce at 2.91–2.97 Å
Se ×4; neighbours 2 Mg at 2.85–2.89 Å, 3 Ce at 2.88–3.23 Å
Se ×4; neighbours 2 Mg at 2.86 Å, 3 Ce at 2.87–3.18 Å
Volume 185.7 Å³ per formula unit, formation energy -1344 kJ/mol

MgB4
Space group Pnma (No. 62), 20 atoms in the conventional cell
Cell: a = 5.456 Å, b = 4.377 Å, c = 7.401 Å
Mg ×4; neighbours 11 B at 2.36–2.75 Å, 4 Mg at 3.04–3.19 Å
B ×4; neighbours 4 B at 1.70–1.82 Å, 3 Mg at 2.36–2.63 Å
B ×4; neighbours 6 B at 1.74–1.83 Å, 2 Mg at 2.75 Å
B ×8; neighbours 5 B at 1.68–1.83 Å, 3 Mg at 2.41–2.67 Å
Volume 44.2 Å³ per formula unit, formation energy -73 kJ/mol

C10H27F2N3Si
Space group P6_3 (No. 173), 86 atoms in the conventional cell
Cell: a = 7.660 Å, c = 14.535 Å
Si ×2; neighbours 2 F at 1.76 Å, 3 C at 1.89 Å
H ×6; neighbours 1 C at 1.10 Å
H ×6; neighbours 1 C at 1.09 Å
H ×6; neighbours 1 C at 1.09 Å
H ×6; neighbours 1 C at 1.09 Å
H ×6; neighbours 1 C at 1.09 Å
H ×6; neighbours 1 C at 1.09 Å
H ×6; neighbours 1 C at 1.09 Å
H ×6; neighbours 1 C at 1.09 Å
H ×6; neighbours 1 C at 1.09 Å
C ×6; neighbours 3 H at 1.09 Å, 1 N at 1.46 Å
C ×6; neighbours 3 H at 1.09 Å, 1 N at 1.46 Å
C ×2; neighbours 3 N at 1.34 Å
C ×6; neighbours 3 H at 1.09 Å, 1 Si at 1.89 Å
N ×6; neighbours 3 C at 1.34–1.46 Å
F ×2; neighbours 1 Si at 1.76 Å
F ×2; neighbours 1 Si at 1.78 Å
Volume 369.3 Å³ per formula unit, formation energy -1304 kJ/mol

BaSrNiWO6
Space group F-43m (No. 216), 40 atoms in the conventional cell
Cell: a = 7.948 Å
Ba ×4; neighbours 12 O at 2.81 Å
Sr ×4; neighbours 12 O at 2.81 Å
Ni ×4; neighbours 6 O at 2.06 Å
W ×4; neighbours 6 O at 1.91 Å
O ×24; neighbours 1 W at 1.91 Å, 1 Ni at 2.06 Å, 2 Sr at 2.81 Å, 2 Ba at 2.81 Å
Volume 125.5 Å³ per formula unit, formation energy -2555 kJ/mol

---

Crystal structures of Sr2MgCoO4 (±1.2 kcal/mol)

A) P1, 132.6 Å³ per formula unit, energy above the lowest 35.5 kcal/mol
   Sr: 5 O at 2.41–2.71 Å
   Sr: 6 O at 2.39–2.92 Å
   Mg: 4 O at 1.92–2.08 Å
   Co: 3 O at 1.78–1.95 Å
   O: 1 Co at 1.78 Å, 3 Sr at 2.43–2.54 Å
   O: 1 Mg at 1.92 Å, 3 Sr at 2.39–2.42 Å
   O: 1 Co at 1.82 Å, 1 Mg at 1.96 Å, 3 Sr at 2.66–2.92 Å
   O: 1 Co at 1.95 Å, 2 Mg at 2.06–2.08 Å, 2 Sr at 2.50 Å

B) P-4m2, 108.2 Å³ per formula unit, energy above the lowest 22.8 kcal/mol
   Sr: 8 O at 2.58–2.66 Å
   Mg: 4 O at 1.99 Å
   Co: 4 O at 1.99 Å
   O: 2 Mg at 1.99 Å, 4 Sr at 2.58–2.61 Å
   O: 2 Co at 1.99 Å, 4 Sr at 2.64–2.66 Å

C) Pm, 106.4 Å³ per formula unit, energy above the lowest 0.0 kcal/mol
   Sr: 7 O at 2.46–2.70 Å
   Sr: 7 O at 2.45–2.66 Å
   Mg: 5 O at 2.02–2.04 Å
   Co: 5 O at 2.00–2.09 Å
   O: 1 Mg at 2.02 Å, 5 Sr at 2.46–2.66 Å
   O: 1 Co at 2.00 Å, 5 Sr at 2.45–2.70 Å
   O: 2 Mg at 2.02–2.04 Å, 2 Co at 2.09 Å, 2 Sr at 2.66 Å
   O: 2 Co at 2.00–2.08 Å, 2 Mg at 2.04 Å, 2 Sr at 2.70 Å

---

Crystal structures of Sr3Co2O6 (±1.7 kcal/mol)

a) Immm, 144.9 Å³ per formula unit, energy above the lowest 17.1 kcal/mol
   Sr: 7 to 10 O at 2.35–2.76 Å
   Co: 5 O at 1.83–1.97 Å
   O: 1 to 2 Co at 1.83–1.97 Å, 4 to 5 Sr at 2.35–2.76 Å
b) R-3c, 136.7 Å³ per formula unit, energy above the lowest 0.0 kcal/mol
   Sr: 8 O at 2.47–2.64 Å
   Co: 6 O at 1.93–2.06 Å
   O: 2 Co at 1.93–2.06 Å, 4 Sr at 2.47–2.64 Å